Crystal structures of CuInS2 (calculated, ±7 meV/atom)

a) I-42d, 84.0 Å³ per formula unit, relative energy 0 meV/atom; a = 5.502 Å, c = 11.095 Å
   In (0.000, 0.500, 0.750): 4 S at 2.46 Å
   Cu (0.500, 0.500, 0.500): 4 S at 2.32 Å
   S (0.250, 0.272, 0.375): 2 Cu at 2.32 Å, 2 In at 2.46 Å

b) P3m1, 84.3 Å³ per formula unit, relative energy 90 meV/atom; a = 3.903 Å, c = 6.389 Å
   In (0.000, 0.000, 0.028): 4 S at 2.37–2.52 Å
   Cu (0.667, 0.333, 0.470): 4 S at 2.30–2.44 Å
   S (0.667, 0.333, 0.852): 1 Cu at 2.44 Å, 3 In at 2.52 Å
   S (0.000, 0.000, 0.400): 3 Cu at 2.30 Å, 1 In at 2.37 Å

c) R3m, 76.9 Å³ per formula unit, relative energy 83 meV/atom; a = 3.805 Å, c = 18.411 Å
   In (0.667, 0.333, 0.330): 6 S at 2.53–2.78 Å
   Cu (0.000, 0.000, 0.138): 4 S at 2.27–2.37 Å
   S (0.000, 0.000, 0.262): 1 Cu at 2.27 Å, 3 In at 2.53 Å
   S (0.667, 0.333, 0.089): 3 Cu at 2.37 Å, 3 In at 2.78 Å

Relaxed crystal structures (±0.05 eV/atom)

Pr2CuIn3
Space group Pmm2 (No. 25), 6 atoms in the conventional cell
Cell: a = 3.738 Å, b = 4.756 Å, c = 8.271 Å
Pr ×1 at 0.5000 0.5000 0.0102; neighbours 2 Cu at 3.23 Å, 10 In at 3.34–3.52 Å, 8 Pr at 3.74–4.89 Å
Pr ×1 at 0.5000 0.0000 0.4940; neighbours 8 In at 3.20–3.39 Å, 4 Cu at 3.32 Å, 8 Pr at 3.74–4.89 Å
In ×1 at 0.0000 0.0000 0.8361; neighbours 3 In at 2.83–2.85 Å, 6 Pr at 3.35–3.39 Å
In ×1 at 0.0000 0.0000 0.1806; neighbours 2 Cu at 2.68 Å, 1 In at 2.85 Å, 6 Pr at 3.20–3.34 Å
In ×1 at 0.0000 0.5000 0.6501; neighbours 1 Cu at 2.66 Å, 2 In at 2.83 Å, 6 Pr at 3.29–3.52 Å
Cu ×1 at 0.0000 0.5000 0.3290; neighbours 3 In at 2.66–2.68 Å, 6 Pr at 3.23–3.32 Å
Volume 147.1 Å³ per formula unit, formation energy -0.572 eV/atom

PrCu9In2
Space group P4/mbm (No. 127), 24 atoms in the conventional cell
Cell: a = 8.436 Å, c = 4.964 Å
Pr ×2 at 0.0000 0.0000 0.0000; neighbours 16 Cu at 3.08–3.34 Å, 4 In at 3.34 Å, 2 Pr at 4.96 Å
In ×4 at 0.1233 0.6233 0.0000; neighbours 12 Cu at 2.69–2.91 Å, 1 In at 2.94 Å, 2 Pr at 3.34 Å
Cu ×2 at 0.5000 0.0000 0.5000; neighbours 8 Cu at 2.45–2.53 Å, 4 In at 2.89 Å
Cu ×8 at 0.2068 0.0656 0.5000; neighbours 8 Cu at 2.53–2.72 Å, 2 In at 2.91 Å, 2 Pr at 3.08 Å
Cu ×8 at 0.6758 0.1758 0.2462; neighbours 7 Cu at 2.44–2.59 Å, 3 In at 2.69–2.84 Å, 2 Pr at 3.34 Å
Volume 176.6 Å³ per formula unit, formation energy -0.197 eV/atom
Same arrangement of atoms: PrCu9Cd2, CeMn2Cu9, EuNi9In2, DyNi9In2

PrCuIn
Space group P-62m (No. 189), 9 atoms in the conventional cell
Cell: a = 7.366 Å, c = 4.212 Å
Pr ×3 at 0.4169 0.4169 0.0000; neighbours 5 Cu at 3.05–3.07 Å, 6 In at 3.26–3.40 Å, 6 Pr at 3.83–4.21 Å
In ×3 at 0.7555 0.7555 0.5000; neighbours 4 Cu at 2.77–2.84 Å, 2 In at 3.12 Å, 6 Pr at 3.26–3.40 Å
Cu ×2 at 0.6667 0.3333 0.5000; neighbours 3 In at 2.84 Å, 6 Pr at 3.05 Å
Cu ×1 at 0.0000 0.0000 0.0000; neighbours 6 In at 2.77 Å, 3 Pr at 3.07 Å
Volume 66.0 Å³ per formula unit, formation energy -0.497 eV/atom
Same arrangement of atoms: UIrSn, MgDyAu, DyCuIn, YbCdGe

Pr2Cu9In3
Space group Pnnm (No. 58), 56 atoms in the conventional cell
Cell: a = 10.707 Å, b = 16.866 Å, c = 5.088 Å
Pr ×4 at 0.3899 0.2451 0.0000; neighbours 12 Cu at 2.96–3.41 Å, 7 In at 3.29–3.50 Å, 2 Pr at 4.99 Å
Pr ×2 at 0.0000 0.0000 0.0000; neighbours 18 Cu at 2.89–3.30 Å, 2 In at 3.39 Å
Pr ×2 at 0.0000 0.5000 0.0000; neighbours 12 Cu at 2.99–3.38 Å, 6 In at 3.36–3.42 Å, 4 Pr at 4.99 Å
In ×4 at 0.0777 0.3072 0.0000; neighbours 8 Cu at 2.64–3.10 Å, 2 In at 2.91 Å, 4 Pr at 3.36–3.50 Å
In ×4 at 0.3048 0.0548 0.0000; neighbours 10 Cu at 2.65–3.01 Å, 4 Pr at 3.34–3.42 Å
In ×4 at 0.2963 0.7810 0.0000; neighbours 7 Cu at 2.61–2.76 Å, 2 In at 2.91 Å, 3 Pr at 3.29–3.39 Å
Cu ×4 at 0.1575 0.6467 0.0000; neighbours 3 Cu at 2.52–2.60 Å, 4 In at 2.64–3.01 Å, 3 Pr at 2.99–3.08 Å
Cu ×8 at 0.1325 0.1544 0.7560; neighbours 6 Cu at 2.48–2.61 Å, 3 In at 2.62–2.92 Å, 3 Pr at 3.21–3.39 Å
Cu ×4 at 0.4540 0.9104 0.0000; neighbours 3 Cu at 2.59–3.18 Å, 5 In at 2.65–3.10 Å, 3 Pr at 3.00–3.11 Å
Cu ×8 at 0.2555 0.4123 0.7532; neighbours 6 Cu at 2.48–2.64 Å, 3 In at 2.62–2.89 Å, 3 Pr at 3.27–3.41 Å
Cu ×4 at 0.0676 0.8342 0.0000; neighbours 6 Cu at 2.48–2.90 Å, 2 In at 2.61–2.85 Å, 3 Pr at 2.89–2.99 Å
Cu ×4 at 0.3116 0.5339 0.0000; neighbours 7 Cu at 2.48–2.60 Å, 2 In at 2.85 Å, 3 Pr at 3.30–3.38 Å
Cu ×4 at 0.4595 0.4147 0.0000; neighbours 9 Cu at 2.52–3.00 Å, 3 Pr at 2.95 Å
Volume 229.7 Å³ per formula unit, formation energy -0.287 eV/atom

CuPr2InS5
Space group Pnma (No. 62), 36 atoms in the conventional cell
Cell: a = 11.365 Å, b = 3.889 Å, c = 16.589 Å
Pr ×4 at 0.6352 0.2500 0.4061; neighbours 8 S at 2.85–3.16 Å
Pr ×4 at 0.9769 0.2500 0.3200; neighbours 8 S at 2.87–3.10 Å
In ×4 at 0.6950 0.2500 0.6393; neighbours 6 S at 2.54–2.75 Å
Cu ×4 at 0.0875 0.2500 0.4964; neighbours 4 S at 2.27–2.52 Å
S ×4 at 0.1841 0.2500 0.6159; neighbours 1 Cu at 2.27 Å, 4 Pr at 2.85–2.87 Å
S ×4 at 0.9011 0.2500 0.5783; neighbours 3 Cu at 2.31–2.52 Å, 1 In at 2.55 Å, 2 Pr at 2.92 Å
S ×4 at 0.9862 0.2500 0.8058; neighbours 1 In at 2.54 Å, 4 Pr at 2.88–2.91 Å
S ×4 at 0.3879 0.2500 0.4628; neighbours 2 In at 2.75 Å, 3 Pr at 2.93–2.96 Å
S ×4 at 0.2395 0.2500 0.2706; neighbours 2 In at 2.56 Å, 3 Pr at 3.09–3.16 Å
Volume 183.3 Å³ per formula unit, formation energy -1.654 eV/atom

Rh2CuIn
Space group Fm-3m (No. 225), 16 atoms in the conventional cell
Cell: a = 6.123 Å
In ×4 at 0.5000 0.0000 0.0000; neighbours 8 Rh at 2.65 Å, 6 Cu at 3.06 Å
Cu ×4 at 0.5000 0.0000 0.5000; neighbours 8 Rh at 2.65 Å, 6 In at 3.06 Å
Rh ×8 at 0.2500 0.2500 0.7500; neighbours 4 Cu at 2.65 Å, 4 In at 2.65 Å, 6 Rh at 3.06 Å
Volume 57.4 Å³ per formula unit, formation energy -0.245 eV/atom
Same arrangement of atoms: LiSc2Ir, Hf2TcRe, LiPd2Cd, TaCrRe2

CuIn5S8
Space group F-43m (No. 216), 56 atoms in the conventional cell
Cell: a = 10.641 Å
In ×16 at 0.3812 0.6188 0.3812; neighbours 6 S at 2.57–2.64 Å
In ×4 at 0.0000 0.0000 0.0000; neighbours 4 S at 2.47 Å
Cu ×4 at 0.7500 0.7500 0.2500; neighbours 4 S at 2.35 Å
S ×16 at 0.1341 0.8659 0.1341; neighbours 4 In at 2.47–2.64 Å
S ×16 at 0.6222 0.8778 0.1222; neighbours 1 Cu at 2.35 Å, 3 In at 2.57 Å
Volume 301.2 Å³ per formula unit, formation energy -0.731 eV/atom

CuInS2
Space group I-42d (No. 122), 16 atoms in the conventional cell
Cell: a = 5.502 Å, c = 11.095 Å
In ×4 at 0.0000 0.5000 0.7500; neighbours 4 S at 2.46 Å
Cu ×4 at 0.5000 0.5000 0.5000; neighbours 4 S at 2.32 Å
S ×8 at 0.2500 0.2718 0.3750; neighbours 2 Cu at 2.32 Å, 2 In at 2.46 Å
Volume 84.0 Å³ per formula unit, formation energy -0.665 eV/atom
Same arrangement of atoms: LiSbN2, AlFeN2, ZnSiP2, MgSnP2

Mixtures of solids and their lowest-energy products at 0 K

5 InF3 + 6 Nb -> 5 In + 3 Nb2F5   −112 ± 12 kcal/mol
20 CeO2 + 20 Zr -> 9 Ce2O3 + 6 Zr3O + Ce2Zr2O7   −447 ± 18 kcal/mol
2 PtCl2 + U -> 2 Pt + UCl4   −183 ± 3 kcal/mol
OsBr4 + PaBr5: no products of lower energy found

InF3 + MnF4: no products of lower energy found

4 Ag2S + 5 Sm2S3 = 8 Ag + Sm10S19
Formation energies (eV): Ag2S -0.309; Sm2S3 -11.940; Ag 0.000; Sm10S19 -60.984.
ΔE = 8×(0.000) + 1×(-60.984) − 4×(-0.309) − 5×(-11.940) ≈ -0.05 ± 1.3 eV

Relaxed crystal structures (±0.03 eV/atom)

LiTl2InF6
Space group Fm-3m (No. 225), 40 atoms in the conventional cell
Cell: a = 8.353 Å
Li ×4 at 0.0000 0.0000 0.5000; neighbours 6 F at 2.10 Å
Tl ×8 at 0.2500 0.2500 0.2500; neighbours 12 F at 2.95 Å
In ×4 at 0.5000 0.0000 0.5000; neighbours 6 F at 2.07 Å
F ×24 at 0.2519 0.0000 0.5000; neighbours 1 In at 2.07 Å, 1 Li at 2.10 Å, 4 Tl at 2.95 Å
Volume 145.7 Å³ per formula unit, formation energy -2.464 eV/atom
Same arrangement of atoms: K2InAuCl6, Ba2ScOsO6, K2HgSbI6, Sr2TiSnO6

LiZnInF6
Space group P321 (No. 150), 27 atoms in the conventional cell
Cell: a = 8.850 Å, c = 4.599 Å
Li ×3 at 0.7000 0.0000 0.5000; neighbours 6 F at 1.95–2.17 Å
Zn ×3 at 0.3570 0.0000 0.0000; neighbours 6 F at 1.99–2.09 Å
In ×1 at 0.0000 0.0000 0.0000; neighbours 6 F at 2.06 Å
In ×2 at 0.3333 0.6667 0.4993; neighbours 6 F at 2.06 Å
F ×6 at 0.1080 0.5667 0.2561; neighbours 1 Zn at 1.99 Å, 1 In at 2.06 Å, 1 Li at 2.17 Å
F ×6 at 0.1028 0.2280 0.2362; neighbours 1 Li at 1.95 Å, 1 In at 2.06 Å, 1 Zn at 2.09 Å
F ×6 at 0.4406 0.2138 0.2596; neighbours 1 Zn at 2.04 Å, 1 In at 2.06 Å, 1 Li at 2.07 Å
Volume 104.0 Å³ per formula unit, formation energy -2.812 eV/atom
Same arrangement of atoms: LiCoTiF6, LiFeTiF6, NaMnCrF6, NaMnFeF6

Li4ZnIn2F12
Space group Pnc2 (No. 30), 38 atoms in the conventional cell
Cell: a = 4.944 Å, b = 4.736 Å, c = 17.628 Å
Li ×2 at 0.5000 0.5000 0.2969; neighbours 6 F at 1.93–2.07 Å
Li ×2 at 0.0000 0.0000 0.2078; neighbours 6 F at 2.00–2.10 Å
Li ×2 at 0.5000 0.5000 0.7743; neighbours 6 F at 1.85–2.27 Å
Li ×2 at 0.5000 0.5000 0.4505; neighbours 6 F at 1.97–2.11 Å
Zn ×2 at 0.0000 0.0000 0.0427; neighbours 6 F at 2.00 Å
In ×2 at 0.5000 0.5000 0.1215; neighbours 6 F at 2.07–2.08 Å
In ×2 at 0.0000 0.0000 0.3819; neighbours 6 F at 2.06–2.08 Å
F ×4 at 0.1900 0.2066 0.2922; neighbours 3 Li at 1.85–2.07 Å, 1 In at 2.08 Å
F ×4 at 0.6607 0.2659 0.2100; neighbours 3 Li at 1.87–2.10 Å, 1 In at 2.07 Å
F ×4 at 0.1729 0.2655 0.4608; neighbours 1 Li at 1.97 Å, 1 Zn at 2.01 Å, 1 In at 2.06 Å
F ×4 at 0.6681 0.2428 0.0393; neighbours 1 Zn at 2.00 Å, 1 In at 2.07 Å, 1 Li at 2.11 Å
F ×4 at 0.1661 0.2675 0.6253; neighbours 1 Li at 2.00 Å, 1 Zn at 2.00 Å, 1 In at 2.08 Å
F ×4 at 0.6657 0.2398 0.8720; neighbours 3 Li at 1.93–2.27 Å, 1 In at 2.07 Å
Volume 206.4 Å³ per formula unit, formation energy -2.932 eV/atom

Na2MgInF7
Space group Pnma (No. 62), 44 atoms in the conventional cell
Cell: a = 10.203 Å, b = 7.247 Å, c = 7.442 Å
Na ×4 at 0.5000 0.0000 0.0000; neighbours 8 F at 2.30–2.77 Å
Na ×4 at 0.7689 0.2500 0.2424; neighbours 7 F at 2.19–2.47 Å
Mg ×4 at 0.0000 0.5000 0.0000; neighbours 6 F at 1.93–1.98 Å
In ×4 at 0.7713 0.2500 0.7671; neighbours 7 F at 2.04–2.53 Å
F ×8 at 0.6337 0.4452 0.6809; neighbours 1 Mg at 1.96 Å, 1 In at 2.09 Å, 2 Na at 2.47–2.77 Å
F ×8 at 0.6273 0.4976 0.2990; neighbours 1 Mg at 1.98 Å, 1 In at 2.12 Å, 2 Na at 2.34–2.58 Å
F ×4 at 0.8624 0.2500 0.5181; neighbours 1 In at 2.07 Å, 3 Na at 2.26–2.30 Å
F ×4 at 0.6565 0.2500 0.9912; neighbours 1 In at 2.04 Å, 3 Na at 2.19–2.42 Å
F ×4 at 0.9375 0.2500 0.0189; neighbours 2 Mg at 1.93 Å, 1 Na at 2.39 Å, 1 In at 2.53 Å
Volume 137.6 Å³ per formula unit, formation energy -3.189 eV/atom

In3NF10
Space group Pm (No. 6), 28 atoms in the conventional cell
Cell: a = 6.723 Å, b = 7.905 Å, c = 7.998 Å, β = 90.02 °
In ×1 at 0.0055 0.5000 0.2681; neighbours 6 F at 2.04–2.08 Å
In ×1 at 0.0055 0.5000 0.7676; neighbours 6 F at 2.04–2.08 Å
In ×2 at 0.5016 0.2541 0.2655; neighbours 6 F at 2.04–2.07 Å
In ×2 at 0.5018 0.7474 0.7700; neighbours 6 F at 2.04–2.07 Å
N ×1 at 0.0525 0.0000 0.0174; neighbours 1 F at 1.32 Å
N ×1 at 0.9268 0.0000 0.5172; neighbours 1 F at 1.32 Å
F ×1 at 0.5078 0.0000 0.3194; neighbours 2 In at 2.05 Å
F ×1 at 0.5081 0.0000 0.7162; neighbours 2 In at 2.04 Å
F ×1 at 0.8563 0.0000 0.0186; neighbours 1 N at 1.32 Å
F ×1 at 0.1225 0.0000 0.5194; neighbours 1 N at 1.32 Å
F ×1 at 0.4843 0.5000 0.1906; neighbours 2 In at 2.04 Å
F ×1 at 0.4844 0.5000 0.8449; neighbours 2 In at 2.05 Å
F ×2 at 0.2021 0.7007 0.7334; neighbours 2 In at 2.07 Å
F ×2 at 0.8013 0.3053 0.2386; neighbours 2 In at 2.07 Å
F ×2 at 0.8015 0.6962 0.7972; neighbours 2 In at 2.07–2.08 Å
F ×2 at 0.2018 0.3006 0.3019; neighbours 2 In at 2.07 Å
F ×2 at 0.4711 0.8150 0.0178; neighbours 2 In at 2.06 Å
F ×2 at 0.5366 0.3022 0.5178; neighbours 2 In at 2.07 Å
F ×1 at 0.0657 0.5000 0.0179; neighbours 2 In at 2.04 Å
F ×1 at 0.9443 0.5000 0.5179; neighbours 2 In at 2.04 Å
Volume 212.5 Å³ per formula unit, formation energy -2.162 eV/atom

Na3InF6
Space group Fm-3m (No. 225), 40 atoms in the conventional cell
Cell: a = 8.377 Å
Na ×8 at 0.7500 0.7500 0.7500
Na ×4 at 0.0000 0.0000 0.0000; neighbours 6 F at 2.15 Å
In ×4 at 0.5000 0.0000 0.0000; neighbours 6 F at 2.04 Å
F ×24 at 0.0000 0.0000 0.7434; neighbours 1 In at 2.04 Å, 1 Na at 2.15 Å
Volume 147.0 Å³ per formula unit, formation energy -2.809 eV/atom
Same arrangement of atoms: Na3LuCl6, Na3TmCl6, K3PrI6, Na3SbCl6

Mixtures of solids and their lowest-energy products at 0 K

InF3 + UF6: no products of lower energy found
CaCl2 + Sn: no products of lower energy found

Median bond lengths in relaxed crystals

bond,neighbours,"average length, median (Å)","average length, middle 80% (Å)",crystals,example
In–F,3,2.26,2.21–2.64,6,In14Ga3Pt2O8F15
In–F,6,2.06,2.05–2.57,87,KInF3
In–F,7,2.13,2.11–2.16,7,KIn2F7

Mixtures of solids and their lowest-energy products at 0 K

2 InF3 + 3 Mn -> 2 In + 3 MnF2   -113 ± 5 kcal/mol
ZnTe + HgTe: no products of lower energy found
2 SbCl5 + 5 Mn -> 2 Sb + 5 MnCl2   -367 ± 8 kcal/mol
Ga2Te3 + Lu2Te3: no products of lower energy found
Gd2O3 + Eu2O3: no products of lower energy found
PF5 + HoF3: no products of lower energy found
CaS + Fe: no products of lower energy found
GaF3 + NdF3: no products of lower energy found

Numbers of F neighbours of In, 133 sites with F alone

neighbours: 3, 6, 7, other
share: 6%, 81%, 9%, 4%

Z2NaInF6 in Fm-3m (No. 225): Z = K, Rb and Cs (±0.03 eV per atom)

compound,a (Å),volume per formula unit (Å³),Z–F distance (Å),formation energy from the elements (eV per formula unit)
K2NaInF6,8.491,153.0,3.00,-29.82
Rb2NaInF6,8.601,159.1,3.04,-30.05
Cs2NaInF6,8.820,171.5,3.12,-30.14